Relaxed crystal structure (calculated, ±1.2 kcal/mol per atom)

Mg2Si3
Space group P1 (No. 1), 20 atoms in the conventional cell
Cell: a = 3.491 Å, b = 6.160 Å, c = 18.304 Å, α = 83.84 °, β = 84.53 °, γ = 73.58 °
Mg ×1 at 0.1806 0.8420 0.7982; neighbours 8 Si at 2.68–3.07 Å, 5 Mg at 3.06–3.49 Å
Mg ×1 at 0.3272 0.0982 0.2485; neighbours 7 Si at 2.72–3.06 Å, 5 Mg at 3.11–3.49 Å
Mg ×1 at 0.9924 0.0748 0.9418; neighbours 6 Si at 2.73–2.92 Å, 5 Mg at 3.06–3.49 Å
Mg ×1 at 0.6030 0.7420 0.0531; neighbours 5 Si at 2.74–2.86 Å, 5 Mg at 3.22–3.49 Å
Mg ×1 at 0.5964 0.5793 0.2295; neighbours 5 Si at 2.75–2.81 Å, 6 Mg at 3.11–3.49 Å
Mg ×1 at 0.8937 0.5045 0.7103; neighbours 8 Si at 2.69–3.04 Å, 5 Mg at 3.06–3.49 Å
Mg ×1 at 0.4477 0.6662 0.4383; neighbours 6 Si at 2.80–3.12 Å, 3 Mg at 3.49–3.52 Å
Mg ×1 at 0.0689 0.2861 0.5642; neighbours 6 Si at 2.66–2.96 Å, 4 Mg at 3.06–3.52 Å
Si ×1 at 0.2236 0.6128 0.9416; neighbours 3 Si at 2.42–2.46 Å, 4 Mg at 2.73–2.84 Å
Si ×1 at 0.3383 0.2921 0.0331; neighbours 3 Si at 2.35–2.42 Å, 2 Mg at 2.80 Å
Si ×1 at 0.8248 0.4933 0.8583; neighbours 4 Si at 2.46–2.55 Å, 4 Mg at 2.69–2.85 Å
Si ×1 at 0.7980 0.2861 0.1197; neighbours 3 Si at 2.35–2.37 Å, 4 Mg at 2.75–3.06 Å
Si ×1 at 0.7324 0.1789 0.3577; neighbours 3 Si at 2.32–2.38 Å, 2 Mg at 2.72 Å
Si ×1 at 0.5905 0.1316 0.6886; neighbours 3 Si at 2.44–2.54 Å, 6 Mg at 2.86–3.07 Å
Si ×1 at 0.7176 0.0665 0.4829; neighbours 2 Si at 2.32–2.37 Å, 4 Mg at 2.69–3.12 Å
Si ×1 at 0.8511 0.7355 0.5655; neighbours 3 Si at 2.37–2.47 Å, 4 Mg at 2.66–2.96 Å
Si ×1 at 0.1017 0.4525 0.3458; neighbours 2 Si at 2.38 Å, 5 Mg at 2.80–2.86 Å
Si ×1 at 0.2499 0.8527 0.6507; neighbours 4 Si at 2.47–2.54 Å, 4 Mg at 2.68–2.89 Å
Si ×1 at 0.4843 0.2147 0.8177; neighbours 3 Si at 2.44–2.55 Å, 6 Mg at 2.85–3.04 Å
Si ×1 at 0.9782 0.8902 0.1546; neighbours 1 Si at 2.37 Å, 6 Mg at 2.74–2.81 Å
Volume 93.6 Å³ per formula unit, formation energy 17 kcal/mol

* * *

Relaxed crystal structures (±0.05 eV per atom)

### Mg2Si
Space group P6_3/mmc (No. 194), 6 atoms in the conventional cell
Cell: a = 4.583 Å, c = 6.119 Å
Mg ×2 at 0.3333 0.6667 0.7500; neighbours 5 Si at 2.65–3.06 Å, 6 Mg at 3.06 Å
Mg ×2 at 0.0000 0.0000 0.0000; neighbours 8 Mg at 3.06 Å, 6 Si at 3.06 Å
Si ×2 at 0.3333 0.6667 0.2500; neighbours 11 Mg at 2.65–3.06 Å
Volume 55.6 Å³ per formula unit, formation energy -0.03 eV per formula unit

### LuBr3O8
Space group P1 (No. 1), 48 atoms in the conventional cell
Cell: a = 8.215 Å, b = 8.483 Å, c = 12.474 Å, α = 90.03 °, β = 90.09 °, γ = 92.34 °
Lu ×1 at 0.9104 0.0552 0.6862; neighbours 6 O at 2.10–2.38 Å
Lu ×1 at 0.9105 0.5551 0.8134; neighbours 6 O at 2.10–2.38 Å
Lu ×1 at 0.0899 0.9446 0.3139; neighbours 6 O at 2.10–2.38 Å
Lu ×1 at 0.0900 0.4447 0.1865; neighbours 6 O at 2.10–2.38 Å
Br ×1 at 0.6804 0.3706 0.6539; neighbours 2 O at 1.73–1.76 Å
Br ×1 at 0.6808 0.8710 0.8456; neighbours 2 O at 1.73–1.76 Å
Br ×1 at 0.3200 0.6292 0.3461; neighbours 2 O at 1.73–1.76 Å
Br ×1 at 0.3196 0.1288 0.1546; neighbours 2 O at 1.73–1.76 Å
Br ×1 at 0.1820 0.3082 0.9273; neighbours 2 O at 1.72–1.75 Å
Br ×1 at 0.1820 0.8081 0.5731; neighbours 2 O at 1.72–1.75 Å
Br ×1 at 0.8182 0.6913 0.0728; neighbours 2 O at 1.72–1.75 Å
Br ×1 at 0.8184 0.1915 0.4270; neighbours 2 O at 1.72–1.75 Å
Br ×1 at 0.3447 0.5932 0.7446; neighbours 1 O at 1.81 Å
Br ×1 at 0.3449 0.0938 0.7554; neighbours 1 O at 1.81 Å
Br ×1 at 0.6558 0.4065 0.2554; neighbours 1 O at 1.81 Å
Br ×1 at 0.6554 0.9058 0.2446; neighbours 1 O at 1.81 Å
O ×1 at 0.1316 0.1399 0.7535; neighbours 1 Br at 1.81 Å, 1 Lu at 2.10 Å
O ×1 at 0.1316 0.6398 0.7465; neighbours 1 Br at 1.81 Å, 1 Lu at 2.10 Å
O ×1 at 0.8687 0.8599 0.2465; neighbours 1 Br at 1.81 Å, 1 Lu at 2.10 Å
O ×1 at 0.8690 0.3598 0.2536; neighbours 1 Br at 1.81 Å, 1 Lu at 2.10 Å
O ×1 at 0.3977 0.1966 0.4400; neighbours 1 O at 1.21 Å
O ×1 at 0.3967 0.6977 0.0570; neighbours 1 O at 1.21 Å
O ×1 at 0.6026 0.8030 0.5597; neighbours 1 O at 1.21 Å
O ×1 at 0.6025 0.3036 0.9410; neighbours 1 O at 1.21 Å
O ×1 at 0.8735 0.3263 0.7047; neighbours 1 Br at 1.76 Å, 2 Lu at 2.34–2.38 Å
O ×1 at 0.8736 0.8264 0.7948; neighbours 1 Br at 1.76 Å, 2 Lu at 2.34–2.38 Å
O ×1 at 0.1269 0.6734 0.2953; neighbours 1 Br at 1.76 Å, 2 Lu at 2.34–2.38 Å
O ×1 at 0.1271 0.1736 0.2056; neighbours 1 Br at 1.76 Å, 2 Lu at 2.34–2.38 Å
O ×1 at 0.6713 0.0451 0.7737; neighbours 1 Br at 1.73 Å, 1 Lu at 2.25 Å
O ×1 at 0.6709 0.5447 0.7260; neighbours 1 Br at 1.73 Å, 1 Lu at 2.25 Å
O ×1 at 0.3290 0.9545 0.2263; neighbours 1 Br at 1.73 Å, 1 Lu at 2.25 Å
O ×1 at 0.3297 0.4553 0.2739; neighbours 1 Br at 1.73 Å, 1 Lu at 2.25 Å
O ×1 at 0.0586 0.4591 0.5023; neighbours 1 O at 1.21 Å
O ×1 at 0.0561 0.9607 0.9989; neighbours 1 O at 1.21 Å
O ×1 at 0.9417 0.5406 0.4975; neighbours 1 O at 1.21 Å
O ×1 at 0.9395 0.0425 0.0041; neighbours 1 O at 1.21 Å
O ×1 at 0.9852 0.8704 0.5755; neighbours 1 Br at 1.72 Å, 1 Lu at 2.19 Å
O ×1 at 0.9853 0.3707 0.9243; neighbours 1 Br at 1.72 Å, 1 Lu at 2.19 Å
O ×1 at 0.0151 0.1290 0.4247; neighbours 1 Br at 1.72 Å, 1 Lu at 2.19 Å
O ×1 at 0.0151 0.6292 0.0757; neighbours 1 Br at 1.72 Å, 1 Lu at 2.19 Å
O ×1 at 0.3757 0.3033 0.5017; neighbours 1 O at 1.21 Å
O ×1 at 0.3749 0.8064 0.9970; neighbours 1 O at 1.21 Å
O ×1 at 0.6247 0.6962 0.4982; neighbours 1 O at 1.21 Å
O ×1 at 0.6220 0.1953 0.0016; neighbours 1 O at 1.21 Å
O ×1 at 0.7489 0.1227 0.5514; neighbours 1 Br at 1.75 Å, 1 Lu at 2.23 Å
O ×1 at 0.7492 0.6229 0.9479; neighbours 1 Br at 1.75 Å, 1 Lu at 2.23 Å
O ×1 at 0.2514 0.8770 0.4487; neighbours 1 Br at 1.75 Å, 1 Lu at 2.23 Å
O ×1 at 0.2512 0.3768 0.0520; neighbours 1 Br at 1.75 Å, 1 Lu at 2.23 Å
Volume 217.1 Å³ per formula unit, formation energy -7.60 eV per formula unit

### BeW2Cl
Space group Fm-3m (No. 225), 16 atoms in the conventional cell
Cell: a = 5.948 Å
Be ×4 at 0.0000 0.5000 0.0000; neighbours 8 W at 2.58 Å
W ×8 at 0.2500 0.7500 0.7500; neighbours 4 Be at 2.58 Å, 4 Cl at 2.58 Å
Cl ×4 at 0.0000 0.0000 0.0000; neighbours 8 W at 2.58 Å
Volume 52.6 Å³ per formula unit, formation energy 4.15 eV per formula unit

### MgTbAg
Space group P-62m (No. 189), 9 atoms in the conventional cell
Cell: a = 7.654 Å, c = 4.117 Å
Tb ×3 at 0.5869 0.0000 0.5000; neighbours 5 Ag at 3.09–3.16 Å, 6 Mg at 3.32–3.44 Å, 6 Tb at 4.00–4.12 Å
Mg ×3 at 0.2458 0.0000 0.0000; neighbours 4 Ag at 2.79–2.94 Å, 2 Mg at 3.26 Å, 6 Tb at 3.32–3.44 Å
Ag ×2 at 0.3333 0.6667 0.0000; neighbours 3 Mg at 2.94 Å, 6 Tb at 3.09 Å
Ag ×1 at 0.0000 0.0000 0.5000; neighbours 6 Mg at 2.79 Å, 3 Tb at 3.16 Å
Volume 69.6 Å³ per formula unit, formation energy -0.73 eV per formula unit

### Hg6S4IBr2Cl
Space group Pnma (No. 62), 56 atoms in the conventional cell
Cell: a = 12.756 Å, b = 9.344 Å, c = 12.693 Å
Hg ×8 at 0.8817 0.4898 0.1577; neighbours 2 S at 2.40 Å, 2 Br at 3.02–3.16 Å, 2 I at 3.37–3.48 Å
Hg ×4 at 0.6869 0.2500 0.0330; neighbours 2 S at 2.45 Å, 1 Cl at 2.57 Å, 2 Br at 3.20–3.30 Å
Hg ×8 at 0.1579 0.4895 0.1192; neighbours 2 S at 2.40 Å, 2 Br at 3.00–3.18 Å, 2 I at 3.33–3.54 Å
Hg ×4 at 0.9644 0.2500 0.6953; neighbours 2 S at 2.43 Å, 1 Cl at 2.61 Å, 2 Br at 3.21–3.36 Å
S ×8 at 0.7632 0.0027 0.5373; neighbours 3 Hg at 2.40–2.45 Å
S ×8 at 0.4629 0.9959 0.7648; neighbours 3 Hg at 2.40–2.43 Å
I ×4 at 0.9961 0.7500 0.9981; neighbours 8 Hg at 3.33–3.54 Å
Br ×4 at 0.2764 0.2500 0.2227; neighbours 5 Hg at 3.00–3.30 Å
Br ×4 at 0.7845 0.7500 0.2828; neighbours 7 Hg at 3.16–3.36 Å
Cl ×4 at 0.9872 0.2500 0.4906; neighbours 2 Hg at 2.57–2.61 Å
Volume 378.2 Å³ per formula unit, formation energy -5.77 eV per formula unit

### MgCoV2O6
Space group P1 (No. 1), 10 atoms in the conventional cell
Cell: a = 5.023 Å, b = 5.035 Å, c = 5.352 Å, α = 62.09 °, β = 89.74 °, γ = 60.08 °
Mg ×1 at 0.3303 0.9148 0.4072; neighbours 6 O at 1.97–2.23 Å
V ×1 at 0.8190 0.9128 0.9248; neighbours 6 O at 1.79–2.03 Å, 1 V at 2.71 Å
V ×1 at 0.0282 0.5235 0.5241; neighbours 6 O at 1.78–2.02 Å, 1 V at 2.71 Å
Co ×1 at 0.5520 0.4913 0.0480; neighbours 6 O at 1.98–2.28 Å
O ×1 at 0.4512 0.0349 0.7244; neighbours 2 V at 1.79–2.01 Å, 1 Co at 2.22 Å, 1 Mg at 2.23 Å
O ×1 at 0.7580 0.3867 0.7228; neighbours 2 V at 1.92–1.95 Å, 1 Mg at 2.16 Å, 1 Co at 2.16 Å
O ×1 at 0.1083 0.7003 0.7130; neighbours 2 V at 1.78–2.03 Å, 1 Mg at 2.15 Å, 1 Co at 2.28 Å
O ×1 at 0.9443 0.4159 0.2349; neighbours 2 V at 1.97–1.99 Å, 1 Mg at 1.98 Å, 1 Co at 1.99 Å
O ×1 at 0.2142 0.7231 0.2068; neighbours 1 Co at 1.98 Å, 2 V at 1.98–2.02 Å, 1 Mg at 1.99 Å
O ×1 at 0.6437 0.9975 0.2235; neighbours 2 V at 1.94–1.96 Å, 1 Mg at 1.97 Å, 1 Co at 1.99 Å
Volume 98.9 Å³ per formula unit, formation energy -23.46 eV per formula unit

### Mg6NiCd
Space group Amm2 (No. 38), 16 atoms in the conventional cell
Cell: a = 4.855 Å, b = 6.129 Å, c = 10.533 Å
Mg ×4 at 0.5000 0.7486 0.0861; neighbours 2 Ni at 2.98–3.11 Å, 2 Cd at 2.99 Å, 8 Mg at 3.00–3.08 Å
Mg ×2 at 0.5000 0.5000 0.8350; neighbours 10 Mg at 3.01–3.05 Å, 2 Ni at 3.07 Å
Mg ×4 at 0.0000 0.7643 0.9075; neighbours 8 Mg at 2.89–3.24 Å, 2 Ni at 2.90 Å, 2 Cd at 2.91–3.18 Å
Mg ×2 at 0.0000 0.5000 0.6657; neighbours 10 Mg at 3.00–3.08 Å, 2 Cd at 3.06 Å
Cd ×2 at 0.0000 0.5000 0.1676; neighbours 10 Mg at 2.91–3.18 Å, 2 Ni at 3.06 Å
Ni ×2 at 0.5000 0.5000 0.3440; neighbours 10 Mg at 2.90–3.11 Å, 2 Cd at 3.06 Å
Volume 156.7 Å³ per formula unit, formation energy 0.12 eV per formula unit

### SbOF
Space group P-1 (No. 2), 12 atoms in the conventional cell
Cell: a = 4.089 Å, b = 4.108 Å, c = 11.962 Å, α = 90.23 °, β = 90.03 °, γ = 95.71 °
Sb ×2 at 0.9270 0.2726 0.8493; neighbours 2 O at 1.95 Å, 1 F at 1.97 Å
Sb ×2 at 0.4263 0.7706 0.6517; neighbours 2 O at 1.95 Å, 1 F at 1.97 Å
O ×2 at 0.2990 0.3990 0.7491; neighbours 2 Sb at 1.95 Å
O ×2 at 0.7993 0.8990 0.7518; neighbours 2 Sb at 1.95 Å
F ×2 at 0.2326 0.9878 0.9174; neighbours 1 Sb at 1.97 Å
F ×2 at 0.7310 0.4840 0.5833; neighbours 1 Sb at 1.97 Å
Volume 50.0 Å³ per formula unit, formation energy -5.63 eV per formula unit

* * *

Crystal structures of Li2MgSi (±3 kJ/mol)

A) P-43m, 63.5 Å³ per formula unit, relative energy 0.0 kJ/mol; a = 6.332 Å
   Li (0.500, 0.500, 0.500): 10 Li at 2.48–3.17 Å, 4 Si at 2.71 Å
   Li (0.500, 0.500, 0.000): 6 Li at 2.67–3.17 Å, 4 Si at 2.73 Å, 4 Mg at 3.17 Å
   Li (0.274, 0.274, 0.726): 4 Li at 2.48–2.67 Å, 4 Mg at 2.84–3.00 Å
   Mg (0.000, 0.000, 0.000): 4 Si at 2.77 Å, 4 Li at 3.00 Å, 6 Mg at 3.17 Å
   Mg (0.000, 0.000, 0.500): 4 Si at 2.75 Å, 8 Li at 2.84–3.17 Å, 2 Mg at 3.17 Å
   Si (0.747, 0.747, 0.253): 4 Li at 2.71–2.73 Å, 4 Mg at 2.75–2.77 Å
B) F-43m, 63.8 Å³ per formula unit, relative energy 3.6 kJ/mol; a = 6.343 Å
   Li (0.500, 0.500, 0.500): 4 Li at 2.75 Å, 4 Mg at 2.75 Å
   Li (0.750, 0.250, 0.250): 4 Si at 2.75 Å, 4 Li at 2.75 Å, 6 Mg at 3.17 Å
   Mg (0.250, 0.750, 0.750): 10 Li at 2.75–3.17 Å, 4 Si at 2.75 Å
   Si (0.500, 0.500, 0.000): 4 Mg at 2.75 Å, 4 Li at 2.75 Å
C) Fm-3m, 63.7 Å³ per formula unit, relative energy 8.9 kJ/mol; a = 12.676 Å
   Li (0.874, 0.374, 0.874): 7 Li at 2.52–3.19 Å, 4 Si at 2.74–2.76 Å, 3 Mg at 3.15 Å
   Li (0.250, 0.750, 0.250): 4 Mg at 2.72 Å, 4 Li at 2.72 Å
   Li (0.000, 0.000, 0.715): 4 Li at 2.52 Å, 1 Si at 2.72 Å, 4 Mg at 3.03 Å
   Mg (0.874, 0.874, 0.874): 7 Li at 2.72–3.15 Å, 4 Si at 2.74–2.77 Å, 3 Mg at 3.19 Å
   Si (0.750, 0.750, 0.000): 4 Mg at 2.74 Å, 4 Li at 2.74 Å
   Si (0.000, 0.000, 0.000): 8 Mg at 2.77 Å
   Si (0.000, 0.500, 0.000): 14 Li at 2.72–2.76 Å

* * *

Isostructural MgSiE2, E = N, P, As and Sb, I-42d (No. 122) (±5 kJ/mol per atom)

compound,a (Å),c (Å),volume per formula unit (Å³),energy of formation (kJ/mol)
MgSiN2,4.589,7.970,42.0,−505
MgSiP2,5.694,10.145,82.2,−199
MgSiAs2,5.885,10.653,92.2,−155
MgSiSb2,6.334,11.752,117.9,−36

* * *

Relaxed crystal structure (±0.05 eV per atom)

### Mg4Si3
Space group P1 (No. 1), 14 atoms in the conventional cell
Cell: a = 6.119 Å, b = 6.921 Å, c = 7.445 Å, α = 112.88 °, β = 98.55 °, γ = 103.76 °
Mg ×1; neighbours 6 Si at 2.62–2.94 Å, 4 Mg at 2.88–3.25 Å
Mg ×1; neighbours 6 Si at 2.66–3.07 Å, 5 Mg at 3.08–3.39 Å
Mg ×1; neighbours 4 Si at 2.70–2.86 Å, 5 Mg at 3.06–3.45 Å
Mg ×1; neighbours 6 Si at 2.74–2.94 Å, 5 Mg at 3.06–3.38 Å
Mg ×1; neighbours 4 Si at 2.66–3.07 Å, 5 Mg at 3.05–3.45 Å
Mg ×1; neighbours 4 Si at 2.62–2.78 Å, 6 Mg at 2.88–3.31 Å
Mg ×1; neighbours 5 Si at 2.74–3.13 Å, 4 Mg at 3.14–3.34 Å
Mg ×1; neighbours 5 Si at 2.65–2.95 Å, 4 Mg at 2.92–3.21 Å
Si ×1; neighbours 1 Si at 2.42 Å, 7 Mg at 2.67–2.88 Å
Si ×1; neighbours 2 Si at 2.45–2.56 Å, 6 Mg at 2.65–3.07 Å
Si ×1; neighbours 2 Si at 2.46–2.56 Å, 6 Mg at 2.66–2.95 Å
Si ×1; neighbours 7 Mg at 2.62–2.80 Å
Si ×1; neighbours 2 Si at 2.42–2.45 Å, 6 Mg at 2.68–2.96 Å
Si ×1; neighbours 1 Si at 2.46 Å, 8 Mg at 2.62–3.13 Å
Volume 135.9 Å³ per formula unit, formation energy −0.02 eV per formula unit